Crystal structures (computed, from a machine-learned potential, ±0.05 eV per atom)

### Ti3Pb
Space group P6_3/mmc (No. 194), 8 atoms in the conventional cell
Cell: a = 5.933 Å, c = 4.787 Å
Ti ×6 at 0.1631 0.3261 0.2500; neighbours 8 Ti at 2.90–3.03 Å, 4 Pb at 2.96 Å
Pb ×2 at 0.3333 0.6667 0.7500; neighbours 12 Ti at 2.96 Å
Volume 73.0 Å³ per formula unit, formation energy -0.63 eV per formula unit

---

### Ti13Pb3
Space group Pmm2 (No. 25), 16 atoms in the conventional cell
Cell: a = 4.780 Å, b = 5.950 Å, c = 10.192 Å
Ti ×1 at 0.5000 0.0000 0.3340; neighbours 10 Ti at 2.89–2.93 Å, 2 Pb at 2.98 Å
Ti ×1 at 0.5000 0.5000 0.8413; neighbours 8 Ti at 2.91–3.04 Å, 4 Pb at 2.98 Å
Ti ×2 at 0.5000 0.2462 0.0852; neighbours 10 Ti at 2.90–3.02 Å, 2 Pb at 2.97 Å
Ti ×2 at 0.5000 0.7551 0.5833; neighbours 8 Ti at 2.90–3.04 Å, 4 Pb at 2.92–2.95 Å
Ti ×1 at 0.0000 0.5000 0.1625; neighbours 10 Ti at 2.86–2.98 Å, 2 Pb at 2.97 Å
Ti ×1 at 0.0000 0.0000 0.6584; neighbours 8 Ti at 2.90–3.08 Å, 4 Pb at 2.97 Å
Ti ×2 at 0.0000 0.2403 0.4092; neighbours 9 Ti at 2.85–3.09 Å, 3 Pb at 2.94–3.04 Å
Ti ×2 at 0.0000 0.7520 0.9237; neighbours 9 Ti at 2.86–3.08 Å, 3 Pb at 2.96–3.02 Å
Ti ×1 at 0.0000 0.0000 0.1674; neighbours 12 Ti at 2.85–2.98 Å
Pb ×1 at 0.0000 0.5000 0.6662; neighbours 12 Ti at 2.95–3.04 Å
Pb ×1 at 0.5000 0.5000 0.3357; neighbours 12 Ti at 2.94–2.98 Å
Pb ×1 at 0.5000 0.0000 0.8316; neighbours 12 Ti at 2.92–2.98 Å
Volume 289.9 Å³ per formula unit, formation energy -1.66 eV per formula unit

---

### Ti24Pb19
Space group P2/m (No. 10), 43 atoms in the conventional cell
Cell: a = 5.751 Å, b = 9.332 Å, c = 16.164 Å, β = 90.03 °
Ti ×1 at 0.5000 0.5000 0.0000; neighbours 6 Pb at 2.84–3.04 Å, 6 Ti at 2.88–3.16 Å
Ti ×1 at 0.5000 0.0000 0.5000; neighbours 6 Pb at 2.85–3.08 Å, 6 Ti at 2.88–3.12 Å
Ti ×4 at 0.4990 0.2507 0.2489; neighbours 6 Pb at 2.84–3.06 Å, 6 Ti at 2.87–3.16 Å
Ti ×1 at 0.0000 0.5000 0.0000; neighbours 6 Ti at 2.88–3.12 Å, 6 Pb at 2.88–3.03 Å
Ti ×1 at 0.0000 0.0000 0.5000; neighbours 6 Pb at 2.85–3.07 Å, 6 Ti at 2.88–3.13 Å
Ti ×4 at 0.9999 0.2488 0.2477; neighbours 6 Pb at 2.85–3.05 Å, 6 Ti at 2.87–3.17 Å
Ti ×2 at 0.2517 0.5000 0.3428; neighbours 7 Pb at 2.87–2.99 Å, 8 Ti at 3.12–3.85 Å
Ti ×2 at 0.2420 0.0000 0.8453; neighbours 6 Pb at 2.86–2.96 Å, 8 Ti at 3.10–3.88 Å
Ti ×4 at 0.2415 0.7669 0.0779; neighbours 6 Pb at 2.86–2.96 Å, 8 Ti at 3.08–3.90 Å
Ti ×4 at 0.2512 0.2648 0.5782; neighbours 7 Pb at 2.87–3.00 Å, 8 Ti at 3.12–3.85 Å
Pb ×2 at 0.2474 0.5000 0.1653; neighbours 9 Ti at 2.86–3.05 Å, 6 Pb at 3.55–3.64 Å
Pb ×2 at 0.2495 0.0000 0.6682; neighbours 9 Ti at 2.86–3.08 Å, 6 Pb at 3.55–3.64 Å
Pb ×4 at 0.7429 0.7040 0.0979; neighbours 8 Ti at 2.84–2.96 Å, 3 Pb at 3.51–3.64 Å
Pb ×4 at 0.7508 0.1940 0.6028; neighbours 8 Ti at 2.84–3.00 Å, 5 Pb at 3.55–3.62 Å
Pb ×2 at 0.7513 0.5000 0.2955; neighbours 8 Ti at 2.84–3.00 Å, 4 Pb at 3.55–3.61 Å
Pb ×2 at 0.7429 0.0000 0.8032; neighbours 8 Ti at 2.85–2.96 Å, 3 Pb at 3.51–3.64 Å
Pb ×1 at 0.5000 0.5000 0.5000; neighbours 8 Pb at 2.88–3.61 Å, 6 Ti at 2.91 Å
Pb ×1 at 0.0000 0.0000 0.0000; neighbours 6 Ti at 2.86 Å, 6 Pb at 3.51 Å
Pb ×1 at 0.0000 0.5000 0.5000; neighbours 8 Pb at 2.88–3.60 Å, 6 Ti at 2.92 Å
Volume 867.5 Å³ per formula unit, formation energy -7.98 eV per formula unit

---

### Y2TlPb
Space group Cmmm (No. 65), 8 atoms in the conventional cell
Cell: a = 7.011 Å, b = 8.552 Å, c = 3.504 Å
Y ×4 at 0.2500 0.7500 0.5000; neighbours 4 Pb at 3.27 Å, 4 Tl at 3.27 Å, 6 Y at 3.50–4.28 Å
Tl ×2 at 0.5000 0.0000 0.0000; neighbours 8 Y at 3.27 Å, 2 Tl at 3.50 Å, 2 Pb at 3.51 Å
Pb ×2 at 0.0000 0.0000 0.0000; neighbours 8 Y at 3.27 Å, 2 Pb at 3.50 Å, 2 Tl at 3.51 Å
Volume 105.0 Å³ per formula unit, formation energy -2.33 eV per formula unit

---

### Yb2TlPb
Space group Fm-3m (No. 225), 16 atoms in the conventional cell
Cell: a = 7.681 Å
Yb ×8 at 0.7500 0.2500 0.2500; neighbours 4 Tl at 3.33 Å, 4 Pb at 3.33 Å, 6 Yb at 3.84 Å
Tl ×4 at 0.5000 0.0000 0.0000; neighbours 8 Yb at 3.33 Å
Pb ×4 at 0.5000 0.0000 0.5000; neighbours 8 Yb at 3.33 Å
Volume 113.3 Å³ per formula unit, formation energy -2.36 eV per formula unit

---

### TmPb3
Space group Pm-3m (No. 221), 4 atoms in the conventional cell
Cell: a = 4.768 Å
Tm ×1 at 0.0000 0.0000 0.0000; neighbours 12 Pb at 3.37 Å
Pb ×3 at 0.5000 0.5000 0.0000; neighbours 8 Pb at 3.37 Å, 4 Tm at 3.37 Å
Volume 108.4 Å³ per formula unit, formation energy -1.44 eV per formula unit

Crystal structure (±1.2 kcal/mol per atom)

Tm5Pb3
Space group P6_3/mcm (No. 193), 16 atoms in the conventional cell
Cell: a = 8.823 Å, c = 6.435 Å
Tm ×4 at 0.6667 0.3333 0.5000; neighbours 6 Pb at 3.15 Å, 8 Tm at 3.22–3.81 Å
Tm ×6 at 0.7638 0.7638 0.2500; neighbours 5 Pb at 3.04–3.51 Å, 10 Tm at 3.61–3.83 Å
Pb ×6 at 0.3952 0.3952 0.2500; neighbours 9 Tm at 3.04–3.51 Å
Volume 216.9 Å³ per formula unit, formation energy -128 kcal/mol